Relaxed crystal structures (calculated, machine-learned potential, ±1.2 kcal/mol per atom)

HgH3IO6
Space group P1 (No. 1), 11 atoms in the conventional cell
Cell: a = 4.782 Å, b = 5.300 Å, c = 5.594 Å, α = 65.64 °, β = 77.27 °, γ = 64.07 °
Hg ×1 at 0.0119 0.0026 0.0251; neighbours 5 O at 2.05–2.67 Å
H ×1 at 0.5338 0.0460 0.5591; neighbours 1 O at 1.00 Å
H ×1 at 0.0532 0.3865 0.3141; neighbours 1 O at 0.99 Å
H ×1 at 0.0205 0.6009 0.7246; neighbours 1 O at 0.99 Å
I ×1 at 0.5311 0.5249 0.5087; neighbours 6 O at 1.80–1.92 Å
O ×1 at 0.7882 0.4282 0.7665; neighbours 1 I at 1.86 Å, 1 Hg at 2.05 Å
O ×1 at 0.5499 0.8908 0.3451; neighbours 1 I at 1.80 Å, 1 Hg at 2.64 Å
O ×1 at 0.5112 0.1370 0.6909; neighbours 1 H at 1.00 Å, 1 I at 1.92 Å
O ×1 at 0.2733 0.5804 0.2698; neighbours 1 I at 1.86 Å, 1 Hg at 2.06 Å
O ×1 at 0.8774 0.3380 0.3085; neighbours 1 H at 0.99 Å, 1 I at 1.91 Å, 1 Hg at 2.64 Å
O ×1 at 0.1822 0.6703 0.7260; neighbours 1 H at 0.99 Å, 1 I at 1.90 Å, 1 Hg at 2.67 Å
Volume 116.0 Å³ per formula unit, formation energy -158 kcal/mol

---

Hg4HN3O10
Space group Aea2 (No. 41), 144 atoms in the conventional cell
Cell: a = 11.085 Å, b = 20.142 Å, c = 9.216 Å
Hg ×8 at 0.0962 0.0327 0.5163; neighbours 2 O at 2.14–2.65 Å, 1 Hg at 2.51 Å
Hg ×8 at 0.4248 0.0469 0.4889; neighbours 3 O at 2.21–2.60 Å, 1 Hg at 2.52 Å
Hg ×8 at 0.2104 0.2042 0.4884; neighbours 3 O at 2.31–2.70 Å, 1 Hg at 2.52 Å
Hg ×8 at 0.2484 0.3212 0.5732; neighbours 1 O at 2.21 Å, 1 Hg at 2.52 Å
H ×8 at 0.2401 0.1002 0.1495; neighbours 1 O at 0.98 Å
N ×8 at 0.2164 0.4427 0.7484; neighbours 3 O at 1.22–1.29 Å
N ×8 at 0.0394 0.1731 0.2401; neighbours 3 O at 1.22–1.30 Å
N ×8 at 0.0022 0.1456 0.7362; neighbours 3 O at 1.24–1.27 Å
O ×8 at 0.2512 0.0946 0.5448; neighbours 1 H at 0.98 Å, 3 Hg at 2.14–2.31 Å
O ×8 at 0.2675 0.0008 0.7907; neighbours 1 N at 1.25 Å, 1 Hg at 2.65 Å
O ×8 at 0.2514 0.4291 0.6183; neighbours 1 N at 1.29 Å, 1 Hg at 2.21 Å
O ×8 at 0.1686 0.3999 0.8232; neighbours 1 N at 1.22 Å
O ×8 at 0.9917 0.2184 0.3069; neighbours 1 N at 1.22 Å
O ×8 at 0.1314 0.1427 0.2957; neighbours 1 N at 1.30 Å, 1 Hg at 2.34 Å
O ×8 at 0.0036 0.1545 0.1186; neighbours 1 N at 1.25 Å, 1 Hg at 2.60 Å
O ×8 at 0.9082 0.1433 0.8081; neighbours 1 N at 1.24 Å
O ×8 at 0.1021 0.1289 0.7923; neighbours 1 N at 1.27 Å, 1 Hg at 2.47 Å
O ×8 at 1.0000 0.1628 0.6054; neighbours 1 N at 1.25 Å, 1 Hg at 2.70 Å
Volume 257.2 Å³ per formula unit, formation energy -161 kcal/mol

---

Hg2H6P2O7
Space group P-1 (No. 2), 34 atoms in the conventional cell
Cell: a = 6.938 Å, b = 7.095 Å, c = 8.908 Å, α = 105.04 °, β = 92.45 °, γ = 98.47 °
Hg ×2 at 0.7107 0.6508 0.9482; neighbours 6 O at 2.14–2.65 Å
Hg ×2 at 0.5255 0.9978 0.2558; neighbours 1 H at 1.58 Å, 3 O at 2.11–2.69 Å
P ×2 at 0.3324 0.4528 0.6954; neighbours 4 O at 1.49–1.60 Å
P ×2 at 0.2173 0.7584 0.9319; neighbours 4 O at 1.49–1.62 Å
H ×2 at 0.0404 0.0887 0.3431
H ×2 at 0.8384 0.2791 0.6229
H ×2 at 0.1185 0.6777 0.4383
H ×2 at 0.0008 0.0020 0.2762
H ×2 at 0.6131 0.9925 0.6076; neighbours 1 Hg at 1.58 Å
H ×2 at 0.3372 0.4127 0.4406; neighbours 1 O at 0.99 Å
O ×2 at 0.0209 0.7392 0.9931; neighbours 1 P at 1.49 Å, 1 Hg at 2.14 Å
O ×2 at 0.2868 0.2971 0.7791; neighbours 1 P at 1.49 Å, 2 Hg at 2.36–2.58 Å
O ×2 at 0.2620 0.3684 0.5205; neighbours 1 H at 0.99 Å, 1 P at 1.55 Å
O ×2 at 0.2017 0.6216 0.7538; neighbours 2 P at 1.60–1.62 Å
O ×2 at 0.5460 0.5534 0.7129; neighbours 1 P at 1.53 Å, 1 Hg at 2.23 Å
O ×2 at 0.2924 0.9688 0.9219; neighbours 1 P at 1.53 Å, 2 Hg at 2.11–2.65 Å
O ×2 at 0.6314 0.3172 0.9789; neighbours 1 P at 1.53 Å, 3 Hg at 2.44–2.69 Å
Volume 208.7 Å³ per formula unit, formation energy -467 kcal/mol

---

HgH2SO5
Space group Pna2_1 (No. 33), 36 atoms in the conventional cell
Cell: a = 7.794 Å, b = 8.914 Å, c = 5.389 Å
Hg ×4 at 0.8654 0.2093 0.7490; neighbours 6 O at 2.17–2.49 Å
H ×4 at 0.7982 0.5093 0.7516; neighbours 1 O at 0.98 Å
H ×4 at 0.9704 0.4875 0.8932; neighbours 1 O at 0.97 Å
S ×4 at 0.9068 0.8590 0.7488; neighbours 4 O at 1.46–1.50 Å
O ×4 at 0.8836 0.7665 0.5231; neighbours 1 S at 1.48 Å, 2 Hg at 2.46–2.49 Å
O ×4 at 0.3827 0.7359 0.9718; neighbours 1 S at 1.48 Å, 2 Hg at 2.48 Å
O ×4 at 0.7735 0.9800 0.7503; neighbours 1 S at 1.50 Å, 1 Hg at 2.17 Å
O ×4 at 0.9077 0.4563 0.7458; neighbours 2 H at 0.97 Å, 1 Hg at 2.23 Å
O ×4 at 0.0781 0.9242 0.7504; neighbours 1 S at 1.46 Å
Volume 93.6 Å³ per formula unit, formation energy -249 kcal/mol